Polymorphs of LiFeP (calculated, ±7 meV/atom)

a) I4mm, 33.1 Å³ per formula unit, relative energy 328 meV/atom; a = 2.874 Å, c = 8.022 Å
   Li (0.500, 0.500, 0.032): 5 Fe at 2.48–2.55 Å, 5 P at 2.49–2.57 Å, 4 Li at 2.87 Å
   Fe (0.000, 0.000, 0.223): 5 P at 2.28–2.98 Å, 5 Li at 2.48–2.55 Å, 4 Fe at 2.87 Å
   P (0.500, 0.500, 0.352): 5 Fe at 2.28–2.98 Å, 5 Li at 2.49–2.57 Å
b) P4/nmm, 40.0 Å³ per formula unit, relative energy 0 meV/atom; a = 3.682 Å, c = 5.896 Å; origin choice 2
   Li (0.250, 0.250, 0.650): 5 P at 2.57–2.72 Å, 4 Fe at 2.77 Å, 4 Li at 3.15 Å
   Fe (0.250, 0.750, 0.000): 4 P at 2.23 Å, 4 Fe at 2.60 Å, 4 Li at 2.77 Å
   P (0.750, 0.750, 0.785): 4 Fe at 2.23 Å, 5 Li at 2.57–2.72 Å

---

Polymorphs of LiFeP2O7 (±7 kJ/mol)

A) P2_1, 126.6 Å³ per formula unit, energy above the lowest 0.0 kJ/mol
   Li: 4 O at 1.93–2.04 Å
   Fe: 6 O at 1.95–2.05 Å
   P: 4 O at 1.50–1.60 Å
   O: 1 to 2 P at 1.50–1.60 Å, 0 to 1 Fe at 1.95–2.05 Å, 0 to 1 Li at 1.93–2.04 Å

B) P1, 125.5 Å³ per formula unit, energy above the lowest 39.9 kJ/mol
   Li: 4 O at 1.92–2.30 Å
   Fe: 6 O at 1.91–2.10 Å
   P: 4 O at 1.50–1.60 Å
   O: 1 to 2 P at 1.50–1.60 Å, 0 to 1 Fe at 1.91–2.10 Å, 0 to 1 Li at 1.92–2.30 Å

C) P2_1/c, 167.6 Å³ per formula unit, energy above the lowest 73.3 kJ/mol
   Li: 4 O at 1.81–2.00 Å
   Fe: 5 O at 1.88–2.02 Å
   P: 4 O at 1.46–1.63 Å
   O: 1 to 2 P at 1.46–1.63 Å, 0 to 1 Fe at 1.88–2.02 Å, 0 to 1 Li at 1.81–2.00 Å

D) P-1, 128.7 Å³ per formula unit, energy above the lowest 70.1 kJ/mol
   Li: 4 O at 1.85–2.02 Å
   Fe: 5 O at 1.89–2.10 Å
   P: 4 O at 1.47–1.61 Å
   O: 1 to 2 P at 1.47–1.61 Å, 0 to 2 Fe at 1.89–2.10 Å, 0 to 2 Li at 1.85–2.02 Å

E) P2_1/c, 146.5 Å³ per formula unit, energy above the lowest 82.2 kJ/mol
   Li: 4 O at 1.80–2.04 Å
   Fe: 5 O at 1.91–2.00 Å
   P: 4 O at 1.47–1.63 Å
   O: 1 to 2 P at 1.47–1.63 Å, 0 to 1 Fe at 1.91–2.00 Å, 0 to 1 Li at 1.80–2.04 Å

F) P2_1/c, 118.4 Å³ per formula unit, energy above the lowest 27.5 kJ/mol
   Li: 4 O at 1.98–2.33 Å
   Fe: 6 O at 1.92–2.07 Å
   P: 4 O at 1.50–1.61 Å
   O: 1 to 2 P at 1.50–1.61 Å, 0 to 1 Fe at 1.92–2.07 Å, 0 to 2 Li at 1.98–2.33 Å

G) C2/c, 123.2 Å³ per formula unit, energy above the lowest 67.3 kJ/mol
   Li: 5 O at 1.82–2.19 Å
   Fe: 5 O at 1.93–1.98 Å
   P: 4 O at 1.46–1.62 Å
   O: 1 to 2 P at 1.46–1.62 Å, 0 to 1 Fe at 1.93–1.98 Å, 0 to 1 Li at 1.82–2.19 Å

H) P1, 122.9 Å³ per formula unit, energy above the lowest 84.4 kJ/mol
   Li: 4 to 5 O at 1.77–2.35 Å
   Fe: 5 to 6 O at 1.83–2.33 Å
   P: 4 O at 1.45–1.61 Å
   O: 1 to 2 P at 1.45–1.61 Å, 0 to 2 Li at 1.77–2.35 Å, 0 to 2 Fe at 1.83–2.33 Å